Relaxed crystal structure (computed, from a machine-learned potential, ±5 kJ/mol per atom)

LaAu2Sb
Space group Amm2 (No. 38), 8 atoms in the conventional cell
Cell: a = 4.644 Å, b = 5.779 Å, c = 7.284 Å
La ×2 at 0.0000 0.5000 0.8902; neighbours 10 Au at 2.89–4.05 Å, 6 Sb at 3.28–3.94 Å, 6 La at 4.64 Å
Sb ×2 at 0.5000 0.0000 0.0716; neighbours 5 Au at 2.74–2.97 Å, 6 La at 3.28–3.94 Å
Au ×2 at 0.0000 0.5000 0.3717; neighbours 2 Sb at 2.74 Å, 2 Au at 2.76 Å, 4 La at 2.89–3.78 Å
Au ×2 at 0.5000 0.5000 0.1670; neighbours 2 Au at 2.76 Å, 3 Sb at 2.95–2.97 Å, 6 La at 3.08–4.05 Å
Volume 97.7 Å³ per formula unit, formation energy -207 kJ/mol

---

Relaxed crystal structures (±0.05 eV/atom)

### TbNi3Al8
Space group Pm (No. 6), 12 atoms in the conventional cell
Cell: a = 4.052 Å, b = 6.571 Å, c = 7.709 Å, β = 104.49 °
Tb ×1; neighbours 4 Ni at 2.95–3.55 Å, 13 Al at 3.00–3.44 Å, 2 Tb at 4.05 Å
Al ×1; neighbours 2 Ni at 2.38–2.56 Å, 4 Al at 2.80–2.86 Å, 2 Tb at 3.44 Å
Al ×1; neighbours 1 Ni at 2.28 Å, 8 Al at 2.77–2.98 Å, 1 Tb at 3.02 Å
Al ×2; neighbours 3 Ni at 2.35–2.43 Å, 4 Al at 2.55–2.86 Å, 2 Tb at 3.00–3.02 Å
Al ×2; neighbours 4 Ni at 2.41–2.55 Å, 6 Al at 2.74–2.98 Å, 1 Tb at 3.14 Å
Al ×2; neighbours 1 Ni at 2.39 Å, 7 Al at 2.77–2.98 Å, 2 Tb at 3.11–3.14 Å
Ni ×1; neighbours 7 Al at 2.38–2.43 Å, 1 Ni at 2.92 Å, 2 Tb at 3.55 Å
Ni ×1; neighbours 7 Al at 2.28–2.55 Å, 2 Tb at 2.95–2.99 Å
Ni ×1; neighbours 5 Al at 2.39–2.56 Å, 1 Ni at 2.92 Å
Volume 198.7 Å³ per formula unit, formation energy -0.344 eV/atom

### Li2FeF6
Space group P4_2/mnm (No. 136), 18 atoms in the conventional cell
Cell: a = 4.650 Å, c = 8.565 Å
Li ×4; neighbours 6 F at 1.88–2.07 Å
Fe ×2; neighbours 6 F at 1.78–1.93 Å
F ×8; neighbours 1 Fe at 1.78 Å, 2 Li at 2.07 Å
F ×4; neighbours 2 Li at 1.88 Å, 1 Fe at 1.93 Å
Volume 92.6 Å³ per formula unit, formation energy -2.544 eV/atom

### NaSrP3O9
Space group P-1 (No. 2), 28 atoms in the conventional cell
Cell: a = 6.793 Å, b = 7.113 Å, c = 7.686 Å, α = 83.91 °, β = 80.52 °, γ = 82.92 °
Na ×2; neighbours 6 O at 2.25–2.72 Å
Sr ×2; neighbours 9 O at 2.45–3.38 Å
P ×2; neighbours 4 O at 1.49–1.59 Å
P ×2; neighbours 4 O at 1.48–1.61 Å
P ×2; neighbours 4 O at 1.48–1.60 Å
O ×2; neighbours 1 P at 1.49 Å, 2 Sr at 2.45–2.75 Å
O ×2; neighbours 2 P at 1.57–1.60 Å
O ×2; neighbours 1 P at 1.50 Å, 1 Na at 2.53 Å, 2 Sr at 2.61–2.70 Å
O ×2; neighbours 2 P at 1.59–1.61 Å, 1 Sr at 3.38 Å
O ×2; neighbours 1 P at 1.48 Å, 1 Na at 2.27 Å, 1 Sr at 2.52 Å
O ×2; neighbours 1 P at 1.48 Å, 1 Na at 2.25 Å, 1 Sr at 2.55 Å
O ×2; neighbours 2 P at 1.59 Å
O ×2; neighbours 1 P at 1.49 Å, 2 Na at 2.33–2.72 Å, 1 Sr at 2.62 Å
O ×2; neighbours 1 P at 1.48 Å, 1 Na at 2.38 Å, 1 Sr at 2.56 Å
Volume 181.0 Å³ per formula unit, formation energy -2.757 eV/atom

### GaP
Space group Pa-3 (No. 205), 16 atoms in the conventional cell
Cell: a = 6.672 Å
Ga ×8; neighbours 4 P at 2.32–2.41 Å
P ×8; neighbours 4 Ga at 2.32–2.41 Å
Volume 37.1 Å³ per formula unit, formation energy -0.350 eV/atom

### Al2Fe3Bi3O12
Space group P1 (No. 1), 20 atoms in the conventional cell
Cell: a = 5.254 Å, b = 5.476 Å, c = 9.366 Å, α = 73.57 °, β = 87.90 °, γ = 61.43 °
Al ×1; neighbours 5 O at 1.83–2.12 Å
Al ×1; neighbours 6 O at 1.84–2.06 Å
Fe ×1; neighbours 6 O at 1.93–2.29 Å
Fe ×1; neighbours 6 O at 1.94–2.26 Å
Fe ×1; neighbours 5 O at 1.93–2.11 Å
Bi ×1; neighbours 6 O at 2.19–2.68 Å
Bi ×1; neighbours 6 O at 2.23–2.57 Å
Bi ×1; neighbours 7 O at 2.27–2.67 Å
O ×1; neighbours 2 Fe at 1.93–1.98 Å, 2 Bi at 2.35–2.67 Å
O ×1; neighbours 1 Al at 1.91 Å, 2 Bi at 2.24–2.28 Å, 1 Fe at 2.26 Å
O ×1; neighbours 2 Al at 1.84–1.91 Å, 1 Bi at 2.19 Å
O ×1; neighbours 2 Fe at 1.94 Å, 2 Bi at 2.38–2.62 Å
O ×1; neighbours 2 Fe at 1.93–2.05 Å, 2 Bi at 2.28–2.37 Å
O ×1; neighbours 2 Al at 1.84–1.88 Å, 1 Fe at 2.11 Å, 1 Bi at 2.52 Å
O ×1; neighbours 1 Al at 1.83 Å, 2 Fe at 1.96–2.29 Å, 1 Bi at 2.68 Å
O ×1; neighbours 1 Al at 1.94 Å, 1 Fe at 1.97 Å, 2 Bi at 2.23–2.38 Å
O ×1; neighbours 2 Fe at 1.97 Å, 2 Bi at 2.24–2.53 Å
O ×1; neighbours 2 Al at 1.86–2.06 Å, 1 Fe at 1.99 Å, 1 Bi at 2.57 Å
O ×1; neighbours 2 Fe at 1.99–2.10 Å, 2 Bi at 2.27–2.67 Å
O ×1; neighbours 1 Fe at 1.96 Å, 2 Al at 1.98–2.12 Å, 1 Bi at 2.27 Å
Volume 225.4 Å³ per formula unit, formation energy -1.848 eV/atom

### NaNi2O3
Space group C2 (No. 5), 24 atoms in the conventional cell
Cell: a = 5.240 Å, b = 8.711 Å, c = 5.271 Å, β = 110.85 °
Na ×2; neighbours 6 O at 2.26–2.30 Å
Na ×2; neighbours 6 O at 2.20–2.27 Å
Ni ×2; neighbours 6 O at 2.07–2.21 Å
Ni ×2; neighbours 6 O at 1.90–2.08 Å
Ni ×2; neighbours 6 O at 1.88–2.27 Å
Ni ×2; neighbours 6 O at 2.02–2.09 Å
O ×4; neighbours 4 Ni at 1.90–2.27 Å, 2 Na at 2.20–2.26 Å
O ×4; neighbours 4 Ni at 1.88–2.09 Å, 2 Na at 2.27–2.30 Å
O ×4; neighbours 4 Ni at 1.88–2.21 Å, 2 Na at 2.24–2.27 Å
Volume 56.2 Å³ per formula unit, formation energy -1.315 eV/atom